Crystal structures (calculated, from a machine-learned potential, ±0.05 eV/atom)

ScNiGa
Space group C2/m (No. 12), 12 atoms in the conventional cell
Cell: a = 9.385 Å, b = 4.089 Å, c = 6.353 Å, β = 129.00 °
Sc ×4 at 0.4455 0.0000 0.1909; neighbours 6 Ni at 2.70–3.28 Å, 6 Ga at 2.90–2.99 Å, 6 Sc at 3.17–4.09 Å
Ga ×4 at 0.3262 0.5000 0.3959; neighbours 3 Ni at 2.40–2.52 Å, 1 Ga at 2.64 Å, 6 Sc at 2.90–2.99 Å
Ni ×4 at 0.1590 0.0000 0.1948; neighbours 1 Ni at 2.39 Å, 3 Ga at 2.40–2.52 Å, 6 Sc at 2.70–3.28 Å
Volume 47.4 Å³ per formula unit, formation energy -0.645 eV/atom

Sc2NiGa
Space group Fm-3m (No. 225), 16 atoms in the conventional cell
Cell: a = 6.515 Å
Sc ×8 at 0.7500 0.2500 0.7500; neighbours 4 Ni at 2.82 Å, 4 Ga at 2.82 Å, 6 Sc at 3.26 Å
Ga ×4 at 0.5000 0.0000 0.0000; neighbours 8 Sc at 2.82 Å
Ni ×4 at 0.0000 0.0000 0.0000; neighbours 8 Sc at 2.82 Å
Volume 69.1 Å³ per formula unit, formation energy -0.566 eV/atom
Same arrangement of atoms: Gd2ZnGa, Ca2PdPt, Pu2HgSn, Yb2HgBi

Ni6GaSi
Space group P4/mmm (No. 123), 8 atoms in the conventional cell
Cell: a = 3.522 Å, c = 7.033 Å
Ga ×1 at 0.0000 0.0000 0.0000; neighbours 12 Ni at 2.49–2.53 Å
Si ×1 at 0.0000 0.0000 0.5000; neighbours 12 Ni at 2.45–2.49 Å
Ni ×1 at 0.5000 0.5000 0.0000; neighbours 4 Ga at 2.49 Å, 8 Ni at 2.53 Å
Ni ×1 at 0.5000 0.5000 0.5000; neighbours 8 Ni at 2.45 Å, 4 Si at 2.49 Å
Ni ×4 at 0.5000 0.0000 0.2581; neighbours 8 Ni at 2.45–2.53 Å, 2 Si at 2.45 Å, 2 Ga at 2.53 Å
Volume 87.3 Å³ per formula unit, formation energy -0.394 eV/atom
Same arrangement of atoms: Ni6PdAl, CrMnPt6, Ni6CuAl, CoNi6Al

SmNiGa3
Space group I-4m2 (No. 119), 10 atoms in the conventional cell
Cell: a = 4.060 Å, c = 10.555 Å
Sm ×2 at 0.0000 0.0000 0.5000; neighbours 12 Ga at 3.12–3.33 Å, 4 Ni at 3.33 Å, 4 Sm at 4.06 Å
Ga ×4 at 0.5000 0.5000 0.6168; neighbours 3 Ga at 2.47 Å, 2 Ni at 2.47 Å, 4 Sm at 3.12 Å
Ga ×2 at 0.0000 0.5000 0.7500; neighbours 4 Ga at 2.47 Å, 4 Ni at 2.87 Å, 4 Sm at 3.33 Å
Ni ×2 at 0.5000 0.0000 0.7500; neighbours 8 Ga at 2.47–2.87 Å, 4 Sm at 3.33 Å
Volume 87.0 Å³ per formula unit, formation energy -0.624 eV/atom
Same arrangement of atoms: MgEuGa3, NdCuGa3, CePtAl3, UNiGa3

Sm3Ni6Ga2
Space group Im-3m (No. 229), 44 atoms in the conventional cell
Cell: a = 8.923 Å
Sm ×12 at 0.5000 0.5000 0.7894; neighbours 8 Ni at 2.79–3.03 Å, 4 Ga at 3.17 Å, 5 Sm at 3.65–3.76 Å
Ga ×8 at 0.2500 0.2500 0.2500; neighbours 6 Ni at 2.48 Å, 6 Sm at 3.17 Å
Ni ×24 at 0.6636 0.6636 0.0000; neighbours 2 Ga at 2.48 Å, 6 Ni at 2.58–2.92 Å, 4 Sm at 2.79–3.03 Å
Volume 177.6 Å³ per formula unit, formation energy -0.534 eV/atom
Same arrangement of atoms: Sm3Ni6Al2, Tm3Ni6Al2, Nd3Ni6Ga2, Tb3Ni6Al2

SmNiGa
Space group Pnma (No. 62), 12 atoms in the conventional cell
Cell: a = 6.901 Å, b = 4.313 Å, c = 7.365 Å
Sm ×4 at 0.0260 0.2500 0.1898; neighbours 6 Ni at 2.81–3.45 Å, 6 Ga at 2.99–3.17 Å, 6 Sm at 3.55–4.31 Å
Ga ×4 at 0.1646 0.2500 0.5749; neighbours 4 Ni at 2.53–2.60 Å, 6 Sm at 2.99–3.17 Å
Ni ×4 at 0.7889 0.2500 0.6015; neighbours 4 Ga at 2.53–2.60 Å, 6 Sm at 2.81–3.45 Å
Volume 54.8 Å³ per formula unit, formation energy -0.660 eV/atom